Crystal structures (computed, ±0.03 eV/atom)

### K2S2O3
Space group P2_1/c (No. 14), 56 atoms in the conventional cell
Cell: a = 9.862 Å, b = 9.141 Å, c = 13.155 Å, β = 111.55 °
K ×4 at 0.0804 0.3175 0.9475; neighbours 5 O at 2.67–3.36 Å, 3 S at 3.26–3.93 Å
K ×4 at 0.2875 0.0169 0.8103; neighbours 4 O at 2.67–2.86 Å, 3 S at 3.20–3.31 Å
K ×4 at 0.6235 0.3236 0.9596; neighbours 5 O at 2.66–3.09 Å, 2 S at 3.26–3.30 Å
K ×4 at 0.2326 0.4971 0.7040; neighbours 5 O at 2.62–3.26 Å, 3 S at 3.21–3.43 Å
S ×4 at 0.4040 0.3450 0.5602; neighbours 1 S at 2.01 Å, 5 K at 3.27–3.33 Å
S ×4 at 0.9078 0.3878 0.5631; neighbours 1 S at 2.01 Å, 6 K at 3.20–3.93 Å
S ×4 at 0.4416 0.1586 0.6468; neighbours 3 O at 1.47 Å, 1 S at 2.01 Å
S ×4 at 0.9556 0.2341 0.6806; neighbours 3 O at 1.47 Å, 1 S at 2.01 Å
O ×4 at 0.3031 0.0771 0.6165; neighbours 1 S at 1.48 Å, 3 K at 2.67–2.73 Å
O ×4 at 0.4524 0.5701 0.8810; neighbours 1 S at 1.47 Å, 3 K at 2.62–2.78 Å
O ×4 at 0.4973 0.1935 0.7640; neighbours 1 S at 1.47 Å, 3 K at 2.69–3.11 Å
O ×4 at 0.1103 0.2496 0.7510; neighbours 1 S at 1.47 Å, 3 K at 2.68–2.78 Å
O ×4 at 0.8639 0.2583 0.7459; neighbours 1 S at 1.47 Å, 3 K at 2.74–2.78 Å
O ×4 at 0.9258 0.0900 0.6276; neighbours 1 S at 1.47 Å, 4 K at 2.67–3.36 Å
Volume 137.9 Å³ per formula unit, formation energy -1.733 eV/atom

### KSO3
Space group P321 (No. 150), 30 atoms in the conventional cell
Cell: a = 9.807 Å, c = 6.258 Å
K ×3 at 0.7216 0.7216 0.0000; neighbours 8 O at 2.73–3.00 Å
K ×3 at 0.3794 0.3794 0.5000; neighbours 8 O at 2.74–3.48 Å
S ×2 at 0.3333 0.6667 0.1852; neighbours 3 O at 1.45 Å, 1 S at 2.14 Å
S ×2 at 0.0000 0.0000 0.3277; neighbours 3 O at 1.45 Å, 1 S at 2.16 Å
S ×2 at 0.3333 0.6667 0.8436; neighbours 3 O at 1.45 Å, 1 S at 2.14 Å
O ×6 at 0.3635 0.8226 0.2445; neighbours 1 S at 1.45 Å, 3 K at 2.74–3.48 Å
O ×6 at 0.2439 0.7424 0.7858; neighbours 1 S at 1.45 Å, 2 K at 2.73 Å
O ×6 at 0.9844 0.8500 0.7331; neighbours 1 S at 1.45 Å, 3 K at 2.75–3.00 Å
Volume 86.9 Å³ per formula unit, formation energy -1.851 eV/atom

### K2Sb4S7O
Space group P-1 (No. 2), 28 atoms in the conventional cell
Cell: a = 7.433 Å, b = 9.358 Å, c = 10.995 Å, α = 79.70 °, β = 82.61 °, γ = 78.89 °
K ×2 at 0.4320 0.2812 0.5635; neighbours 2 O at 2.72–2.79 Å, 7 S at 3.15–3.95 Å
K ×2 at 0.7067 0.3370 0.8856; neighbours 6 S at 3.06–3.25 Å
Sb ×2 at 0.2490 0.1262 0.9609; neighbours 3 S at 2.43–2.55 Å
Sb ×2 at 0.1396 0.5508 0.8238; neighbours 3 S at 2.44–2.47 Å
Sb ×2 at 0.5044 0.8160 0.7619; neighbours 4 S at 2.41–2.76 Å
Sb ×2 at 0.9582 0.9348 0.6621; neighbours 4 S at 2.42–2.84 Å
S ×2 at 0.9885 0.6727 0.6354; neighbours 2 Sb at 2.47 Å, 1 K at 3.95 Å
S ×2 at 0.4468 0.5576 0.7165; neighbours 2 Sb at 2.44–2.68 Å, 3 K at 3.08–3.35 Å
S ×2 at 0.1918 0.8620 0.8570; neighbours 2 Sb at 2.41–2.84 Å, 1 K at 3.19 Å
S ×2 at 0.6638 0.6716 0.9419; neighbours 2 Sb at 2.49–2.55 Å, 2 K at 3.14–3.25 Å
S ×2 at 0.1114 0.3063 0.7806; neighbours 2 Sb at 2.47–2.55 Å, 2 K at 3.06–3.15 Å
S ×2 at 0.5415 0.0743 0.8369; neighbours 2 Sb at 2.43–2.76 Å, 2 K at 3.10–3.37 Å
S ×2 at 0.2270 0.9980 0.5306; neighbours 2 Sb at 2.42–2.59 Å, 2 K at 3.39–3.47 Å
O ×2 at 0.7228 0.4204 0.4733; neighbours 2 K at 2.72–2.79 Å
Volume 367.4 Å³ per formula unit, formation energy -0.445 eV/atom

### K2SeS3O7
Space group P2_1/c (No. 14), 52 atoms in the conventional cell
Cell: a = 5.583 Å, b = 18.195 Å, c = 9.421 Å, β = 91.27 °
K ×4 at 0.3386 0.8989 0.5120; neighbours 10 O at 2.68–3.43 Å, 1 Se at 4.16 Å
K ×4 at 0.8216 0.7446 0.6321; neighbours 8 O at 2.61–3.14 Å, 2 S at 3.58–4.03 Å, 1 Se at 3.88 Å
Se ×4 at 0.2565 0.8900 0.9491; neighbours 2 S at 2.17–2.28 Å, 2 K at 3.88–4.16 Å
S ×4 at 0.8801 0.9134 0.9086; neighbours 1 S at 2.13 Å, 1 Se at 2.17 Å, 2 K at 3.58–4.03 Å
S ×4 at 0.2944 0.7765 0.8491; neighbours 3 O at 1.45 Å, 1 Se at 2.28 Å
S ×4 at 0.8628 0.9522 0.6949; neighbours 3 O at 1.44 Å, 1 S at 2.13 Å
O ×4 at 0.0876 0.7332 0.8888; neighbours 1 S at 1.45 Å, 3 K at 2.79–3.00 Å
O ×4 at 0.3052 0.7876 0.6965; neighbours 1 S at 1.45 Å, 3 K at 2.68–3.06 Å
O ×4 at 0.5204 0.7506 0.9100; neighbours 1 S at 1.45 Å, 3 K at 2.66–3.14 Å
O ×4 at 0.6368 0.9914 0.6932; neighbours 1 S at 1.45 Å, 2 K at 2.78–2.90 Å
O ×4 at 0.8559 0.8869 0.6056; neighbours 1 S at 1.46 Å, 3 K at 2.61–3.01 Å
O ×4 at 0.0727 0.9969 0.6740; neighbours 1 S at 1.44 Å, 2 K at 2.79–3.43 Å
O ×4 at 0.3318 0.3830 0.2174; neighbours 2 K at 2.86–2.88 Å
Volume 239.2 Å³ per formula unit, formation energy -1.191 eV/atom

### K6Si2S6O
Space group P2_1/c (No. 14), 30 atoms in the conventional cell
Cell: a = 8.626 Å, b = 11.607 Å, c = 8.261 Å, β = 111.63 °
K ×4 at 0.4944 0.6721 0.4885; neighbours 6 S at 3.08–3.56 Å
K ×4 at 0.0478 0.7800 0.1932; neighbours 7 S at 3.20–3.77 Å
K ×4 at 0.2702 0.4370 0.7822; neighbours 6 S at 3.16–3.51 Å, 1 O at 3.51 Å
Si ×4 at 0.8149 0.5106 0.8493; neighbours 1 O at 1.63 Å, 3 S at 2.11 Å
S ×4 at 0.8364 0.0236 0.1072; neighbours 1 Si at 2.11 Å, 7 K at 3.17–3.77 Å
S ×4 at 0.6693 0.1158 0.4115; neighbours 1 Si at 2.11 Å, 6 K at 3.10–3.49 Å
S ×4 at 0.2593 0.1816 0.6310; neighbours 1 Si at 2.11 Å, 6 K at 3.08–3.49 Å
O ×2 at 0.0000 0.5000 0.0000; neighbours 2 Si at 1.63 Å, 2 K at 3.51 Å
Volume 384.5 Å³ per formula unit, formation energy -1.570 eV/atom

### KSmS2O9
Space group P2_1/c (No. 14), 52 atoms in the conventional cell
Cell: a = 9.837 Å, b = 8.717 Å, c = 10.250 Å, β = 117.37 °
K ×4 at 0.2626 0.2806 0.2775; neighbours 9 O at 2.68–3.11 Å
Sm ×4 at 0.7579 0.3612 0.0172; neighbours 9 O at 2.36–2.70 Å
S ×4 at 0.5544 0.1329 0.6726; neighbours 4 O at 1.47 Å
S ×4 at 0.9677 0.1785 0.3705; neighbours 4 O at 1.46–1.48 Å
O ×4 at 0.4054 0.0592 0.6281; neighbours 1 S at 1.47 Å, 1 Sm at 2.36 Å, 1 K at 2.87 Å
O ×4 at 0.8351 0.4267 0.8213; neighbours 1 S at 1.48 Å, 1 Sm at 2.52 Å, 1 K at 2.75 Å
O ×4 at 0.6726 0.0195 0.6905; neighbours 1 S at 1.47 Å, 1 Sm at 2.51 Å, 1 K at 2.68 Å
O ×4 at 0.5930 0.2145 0.8105; neighbours 1 S at 1.47 Å, 1 Sm at 2.37 Å, 1 K at 3.11 Å
O ×4 at 0.9434 0.2949 0.2589; neighbours 1 S at 1.46 Å, 1 Sm at 2.38 Å, 1 K at 3.06 Å
O ×4 at 0.8918 0.5949 0.1003; neighbours 1 S at 1.47 Å, 1 Sm at 2.36 Å, 1 K at 2.87 Å
O ×4 at 0.7592 0.0533 0.0490; neighbours 1 Sm at 2.70 Å, 1 K at 3.03 Å
O ×4 at 0.0187 0.7499 0.9931; neighbours 1 S at 1.48 Å, 1 Sm at 2.45 Å, 1 K at 2.89 Å
O ×4 at 0.5468 0.2399 0.5572; neighbours 1 S at 1.48 Å, 1 Sm at 2.46 Å, 1 K at 2.97 Å
Volume 195.1 Å³ per formula unit, formation energy -1.983 eV/atom


Solid-state reactions, energies at 0 K

3 K2S + Sc2O3 = 3 K2O + Sc2S3   9.25 ± 0.3 eV
2 NaF + BaI2 = 2 NaI + BaF2   -0.32 ± 0.05 eV
Rb2O + CdSe = Rb2Se + CdO   -1.55 ± 0.15 eV
3 MgO + 2 AlN = Mg3N2 + Al2O3   3.29 ± 0.3 eV
Cd3N2 + 2 GaBr3 = 3 CdBr2 + 2 GaN   -6.85 ± 0.4 eV
3 BeSe + 2 NdBr3 = 3 BeBr2 + Nd2Se3   1.72 ± 0.4 eV


Crystal structure (±3 kJ/mol per atom)

### KLiSO4
Space group Pna2_1 (No. 33), 28 atoms in the conventional cell
Cell: a = 8.338 Å, b = 8.860 Å, c = 5.178 Å
K ×4 at 0.4971 0.2415 0.7066; neighbours 9 O at 2.70–3.09 Å
Li ×4 at 0.8062 0.9146 0.7120; neighbours 4 O at 1.89–1.95 Å
S ×4 at 0.2914 0.4211 0.2115; neighbours 4 O at 1.47 Å
O ×4 at 0.2248 0.4315 0.9480; neighbours 1 S at 1.48 Å, 1 Li at 1.95 Å, 2 K at 2.74–3.09 Å
O ×4 at 0.7612 0.4468 0.8632; neighbours 1 S at 1.48 Å, 1 Li at 1.91 Å, 2 K at 2.70–2.97 Å
O ×4 at 0.9670 0.0818 0.1967; neighbours 1 S at 1.47 Å, 1 Li at 1.89 Å, 3 K at 2.99–3.08 Å
O ×4 at 0.2645 0.7824 0.8397; neighbours 1 S at 1.47 Å, 1 Li at 1.90 Å, 2 K at 2.76–2.91 Å
Volume 95.6 Å³ per formula unit, formation energy -1456 kJ/mol


K2S5 polymorphs (±5 kJ/mol)

a) P2_12_12_1, 190.5 Å³ per formula unit, relative energy 43.9 kJ/mol; a = 6.706 Å, b = 9.034 Å, c = 12.580 Å
   K (0.421, 0.698, 0.881): 11 S at 3.06–3.86 Å
   K (0.587, 0.917, 0.359): 11 S at 3.23–4.03 Å
   S (0.333, 0.605, 0.405): 1 S at 2.01 Å, 4 K at 3.23–3.77 Å
   S (0.581, 0.493, 0.444): 3 S at 2.01–2.25 Å, 5 K at 3.46–4.03 Å
   S (0.361, 0.005, 0.783): 1 S at 2.02 Å, 4 K at 3.06–3.88 Å
   S (0.572, 0.293, 0.374): 1 S at 2.01 Å, 5 K at 3.20–3.41 Å
   S (0.665, 0.398, 0.856): 2 S at 2.02–2.25 Å, 4 K at 3.18–3.96 Å

b) P2_12_12_1, 177.5 Å³ per formula unit, relative energy 0.0 kJ/mol; a = 6.393 Å, b = 6.560 Å, c = 16.934 Å
   K (0.919, 0.745, 0.338): 11 S at 3.16–3.88 Å
   K (0.377, 0.586, 0.011): 11 S at 3.24–3.90 Å
   S (0.046, 0.747, 0.158): 1 S at 2.06 Å, 5 K at 3.16–3.43 Å
   S (0.737, 0.660, 0.149): 2 S at 2.06 Å, 4 K at 3.31–3.51 Å
   S (0.090, 0.916, 0.524): 1 S at 2.06 Å, 6 K at 3.24–3.64 Å
   S (0.924, 0.863, 0.626): 2 S at 2.06 Å, 4 K at 3.30–3.75 Å
   S (0.948, 0.116, 0.699): 2 S at 2.07 Å, 3 K at 3.45–3.90 Å


K2S polymorphs (±0.5 kcal/mol)

A) P6_3/mmc, 82.7 Å³ per formula unit, relative energy 4.3 kcal/mol; a = 5.228 Å, c = 6.997 Å
   K (0.667, 0.333, 0.750): 5 S at 3.02–3.50 Å
   K (0.000, 0.000, 0.000): 6 S at 3.49 Å
   S (0.333, 0.667, 0.750): 11 K at 3.02–3.50 Å
B) Fm-3m, 99.2 Å³ per formula unit, relative energy 0.0 kcal/mol; a = 7.348 Å
   K (0.250, 0.250, 0.750): 4 S at 3.18 Å
   S (0.500, 0.000, 0.000): 8 K at 3.18 Å


Bond lengths by coordination number

| bond | neighbours | average length, median (Å) | average length, middle 80% (Å) | crystals | example |
| --- | --- | --- | --- | --- | --- |
| K(I)–S | 6 | 3.22 | 3.15–3.40 | 14 | K2Cd3S4 |


Solid-state reactions, energies at 0 K

K2S + BeCl2 = 2 KCl + BeS
Formation energies (eV): K2S -3.76; BeCl2 -5.19; KCl -4.53; BeS -2.67.
ΔE = 2×(-4.53) + 1×(-2.67) − 1×(-3.76) − 1×(-5.19) = -2.78 ± 0.14 eV

2 CaF2 + ZrSe2 = 2 CaSe + ZrF4
Formation energies (eV): CaF2 -12.78; ZrSe2 -4.56; CaSe -4.63; ZrF4 -19.89.
ΔE = 2×(-4.63) + 1×(-19.89) − 2×(-12.78) − 1×(-4.56) = 0.97 ± 0.3 eV

3 CaS + 2 GaN = Ca3N2 + Ga2S3
Formation energies (eV): CaS -4.925; GaN -1.367; Ca3N2 -4.216; Ga2S3 -4.337.
ΔE = 1×(-4.216) + 1×(-4.337) − 3×(-4.925) − 2×(-1.367) ≈ 8.96 ± 0.3 eV

Na2Te + SrF2 = 2 NaF + SrTe
Formation energies (eV): Na2Te -3.332; SrF2 -12.767; NaF -5.973; SrTe -4.043.
ΔE = 2×(-5.973) + 1×(-4.043) − 1×(-3.332) − 1×(-12.767) ≈ 0.11 ± 0.18 eV

2 Ag3N + Ga2O3 = 3 Ag2O + 2 GaN
Formation energies (eV): Ag3N 3.30; Ga2O3 -11.39; Ag2O -0.36; GaN -1.37.
ΔE = 3×(-0.36) + 2×(-1.37) − 2×(3.30) − 1×(-11.39) = 0.97 ± 0.4 eV

4 Ag3N + 3 HfCl4 = 12 AgCl + Hf3N4
Formation energies (eV): Ag3N 3.303; HfCl4 -10.397; AgCl -1.321; Hf3N4 -12.344.
ΔE = 12×(-1.321) + 1×(-12.344) − 4×(3.303) − 3×(-10.397) ≈ -10.22 ± 1.1 eV


K2S + CaTe -> K2Te + CaS
Formation energies (kJ/mol): K2S -362.9; CaTe -365.5; K2Te -343.2; CaS -475.2.
ΔE = 1×(-343.2) + 1×(-475.2) − 1×(-362.9) − 1×(-365.5) ≈ -90 ± 14 kJ/mol

3 SrS + Nd2Te3 -> 3 SrTe + Nd2S3
Formation energies (kJ/mol): SrS -479.6; Nd2Te3 -831.3; SrTe -390.1; Nd2S3 -1168.2.
ΔE = 3×(-390.1) + 1×(-1168.2) − 3×(-479.6) − 1×(-831.3) ≈ -68 ± 30 kJ/mol

3 KCl + LuF3 -> 3 KF + LuCl3
Formation energies (kJ/mol): KCl -436.9; LuF3 -1683.2; KF -568.1; LuCl3 -953.2.
ΔE = 3×(-568.1) + 1×(-953.2) − 3×(-436.9) − 1×(-1683.2) ≈ 336 ± 7 kJ/mol

LiBr + KCl -> LiCl + KBr
Formation energies (kJ/mol): LiBr -345; KCl -437; LiCl -410; KBr -387.
ΔE = 1×(-410) + 1×(-387) − 1×(-345) − 1×(-437) = -15 ± 3 kJ/mol

3 Rb2Te + Sc2S3 -> 3 Rb2S + Sc2Te3
Formation energies (kJ/mol): Rb2Te -339.5; Sc2S3 -1068.4; Rb2S -350.8; Sc2Te3 -690.5.
ΔE = 3×(-350.8) + 1×(-690.5) − 3×(-339.5) − 1×(-1068.4) ≈ 344 ± 40 kJ/mol

4 LaI3 + 3 HfO2 -> 2 La2O3 + 3 HfI4
Formation energies (kJ/mol): LaI3 -673.3; HfO2 -1122.2; La2O3 -1791.9; HfI4 -496.3.
ΔE = 2×(-1791.9) + 3×(-496.3) − 4×(-673.3) − 3×(-1122.2) ≈ 987 ± 40 kJ/mol

3 CdS + 2 ScN -> Cd3N2 + Sc2S3
Formation energies (kJ/mol): CdS -154.5; ScN -412.1; Cd3N2 228.5; Sc2S3 -1068.4.
ΔE = 1×(228.5) + 1×(-1068.4) − 3×(-154.5) − 2×(-412.1) ≈ 448 ± 30 kJ/mol

2 LiI + ZnCl2 -> 2 LiCl + ZnI2
Formation energies (kJ/mol): LiI -272; ZnCl2 -420; LiCl -410; ZnI2 -217.
ΔE = 2×(-410) + 1×(-217) − 2×(-272) − 1×(-420) = -73 ± 5 kJ/mol

3 CdF2 + Al2Te3 -> 3 CdTe + 2 AlF3
Formation energies (kJ/mol): CdF2 -705.4; Al2Te3 -272.8; CdTe -102.5; AlF3 -1515.1.
ΔE = 3×(-102.5) + 2×(-1515.1) − 3×(-705.4) − 1×(-272.8) ≈ -949 ± 40 kJ/mol

2 SrS + HfBr4 -> 2 SrBr2 + HfS2
Formation energies (kJ/mol): SrS -479.6; HfBr4 -708.7; SrBr2 -710.1; HfS2 -515.1.
ΔE = 2×(-710.1) + 1×(-515.1) − 2×(-479.6) − 1×(-708.7) ≈ -267 ± 20 kJ/mol


K2S + ZnF2 ⟶ 2 KF + ZnS
Formation energies (kcal/mol): K2S -87; ZnF2 -185; KF -136; ZnS -48.
ΔE = 2×(-136) + 1×(-48) − 1×(-87) − 1×(-185) = -48 ± 3 kcal/mol

6 CsCl + Al2Se3 ⟶ 3 Cs2Se + 2 AlCl3
Formation energies (kcal/mol): CsCl -106.1; Al2Se3 -121.5; Cs2Se -89.4; AlCl3 -169.9.
ΔE = 3×(-89.4) + 2×(-169.9) − 6×(-106.1) − 1×(-121.5) ≈ 150 ± 12 kcal/mol

BeSe + ZnS ⟶ BeS + ZnSe
Formation energies (kcal/mol): BeSe -48.6; ZnS -48.3; BeS -61.6; ZnSe -42.6.
ΔE = 1×(-61.6) + 1×(-42.6) − 1×(-48.6) − 1×(-48.3) ≈ -7 ± 3 kcal/mol

3 Na2Te + 2 AlI3 ⟶ 6 NaI + Al2Te3
Formation energies (kcal/mol): Na2Te -76.8; AlI3 -72.4; NaI -69.3; Al2Te3 -65.2.
ΔE = 6×(-69.3) + 1×(-65.2) − 3×(-76.8) − 2×(-72.4) ≈ -106 ± 12 kcal/mol

SrS + CdCl2 ⟶ SrCl2 + CdS
Formation energies (kcal/mol): SrS -115; CdCl2 -94; SrCl2 -200; CdS -37.
ΔE = 1×(-200) + 1×(-37) − 1×(-115) − 1×(-94) = -28 ± 3 kcal/mol

Rb2Te + MgBr2 ⟶ 2 RbBr + MgTe
Formation energies (kcal/mol): Rb2Te -81.1; MgBr2 -122.4; RbBr -92.9; MgTe -49.6.
ΔE = 2×(-92.9) + 1×(-49.6) − 1×(-81.1) − 1×(-122.4) ≈ -32 ± 4 kcal/mol

La2O3 + Gd2Te3 ⟶ La2Te3 + Gd2O3
Formation energies (kcal/mol): La2O3 -428.3; Gd2Te3 -189.0; La2Te3 -210.9; Gd2O3 -439.6.
ΔE = 1×(-210.9) + 1×(-439.6) − 1×(-428.3) − 1×(-189.0) ≈ -33 ± 7 kcal/mol

SrI2 + ZnF2 ⟶ SrF2 + ZnI2
Formation energies (kcal/mol): SrI2 -135.7; ZnF2 -184.6; SrF2 -294.4; ZnI2 -51.9.
ΔE = 1×(-294.4) + 1×(-51.9) − 1×(-135.7) − 1×(-184.6) ≈ -26 ± 1 kcal/mol


K2S + 2 Ag2S = K2Ag4S3
Formation energies (eV): K2S -3.7610; Ag2S -0.3085; K2Ag4S3 -5.2842.
ΔE = 1×(-5.2842) − 1×(-3.7610) − 2×(-0.3085) ≈ -0.91 ± 0.2 eV

Re2O7 + 5 Na2O = 2 Na5ReO6
Formation energies (eV): Re2O7 -13.34; Na2O -4.29; Na5ReO6 -22.54.
ΔE = 2×(-22.54) − 1×(-13.34) − 5×(-4.29) = -10.29 ± 0.4 eV

2 XeF6 + PdF4 = PdXe2F16
Formation energies (eV): XeF6 -3.475; PdF4 -5.671; PdXe2F16 -13.323.
ΔE = 1×(-13.323) − 2×(-3.475) − 1×(-5.671) ≈ -0.70 ± 0.14 eV